# Mixtures of solids and their lowest-energy products at 0 K (calculated)

MgF2 + EuF2: no products of lower energy found
MoTe2 + IrTe2: no products of lower energy found
2 PdO + Th → 2 Pd + ThO2   -1008 ± 10 kJ/mol